# Crystal structure (calculated, ±3 kJ/mol per atom)

### ZnEr2S4
Space group Pnma (No. 62), 28 atoms in the conventional cell
Cell: a = 13.373 Å, b = 7.792 Å, c = 6.259 Å
Er ×4 at 0.7687 0.7500 0.4932
Er ×4 at 0.0000 0.5000 0.0000
Zn ×4 at 0.5938 0.7500 0.9132
S ×4 at 0.5910 0.7500 0.2779
S ×4 at 0.4307 0.7500 0.7566
S ×8 at 0.6692 0.5128 0.7404
Volume 163.1 Å³ per formula unit, formation energy -1353 kJ/mol